## Crystal structure (computed, ±1.2 kcal/mol per atom)

### SmGe5
Space group Immm (No. 71), 12 atoms in the conventional cell
Cell: a = 3.966 Å, b = 6.113 Å, c = 9.752 Å
Sm ×2 at 0.0000 0.5000 0.0000; neighbours 14 Ge at 3.06–3.47 Å, 2 Sm at 3.97 Å
Ge ×8 at 0.5000 0.2074 0.8307; neighbours 5 Ge at 2.54–2.87 Å, 3 Sm at 3.14–3.47 Å
Ge ×2 at 0.0000 0.0000 0.0000; neighbours 8 Ge at 2.87 Å, 2 Sm at 3.06 Å
Volume 118.2 Å³ per formula unit, formation energy -38 kcal/mol

* * *

## Crystal structures (±0.05 eV/atom)

### YSnGe
Space group Cmcm (No. 63), 12 atoms in the conventional cell
Cell: a = 4.223 Å, b = 16.280 Å, c = 4.019 Å
Y ×4; neighbours 6 Ge at 3.00–3.20 Å, 4 Sn at 3.22–3.28 Å, 6 Y at 3.70–4.22 Å
Sn ×4; neighbours 4 Sn at 2.92 Å, 4 Y at 3.22–3.28 Å
Ge ×4; neighbours 2 Ge at 2.64 Å, 6 Y at 3.00–3.20 Å
Volume 69.1 Å³ per formula unit, formation energy -0.727 eV/atom

---

### Sr7Ge6
Space group Pnma (No. 62), 52 atoms in the conventional cell
Cell: a = 7.748 Å, b = 23.478 Å, c = 8.504 Å
Sr ×8; neighbours 6 Ge at 3.15–3.31 Å, 10 Sr at 3.71–4.48 Å
Sr ×8; neighbours 7 Ge at 3.31–3.73 Å, 10 Sr at 3.81–4.48 Å
Sr ×8; neighbours 7 Ge at 3.20–3.58 Å, 10 Sr at 3.88–4.54 Å
Sr ×4; neighbours 6 Ge at 3.10–3.76 Å, 8 Sr at 3.71–3.87 Å
Ge ×8; neighbours 2 Ge at 2.54–2.60 Å, 7 Sr at 3.17–3.73 Å
Ge ×8; neighbours 1 Ge at 2.60 Å, 8 Sr at 3.21–3.63 Å
Ge ×4; neighbours 1 Ge at 2.54 Å, 8 Sr at 3.10–3.76 Å
Ge ×4; neighbours 1 Ge at 2.54 Å, 8 Sr at 3.14–3.54 Å
Volume 386.7 Å³ per formula unit, formation energy -0.640 eV/atom

---

### SrGe2
Space group P-3m1 (No. 164), 3 atoms in the conventional cell
Cell: a = 4.100 Å, c = 5.130 Å
Sr ×1; neighbours 12 Ge at 3.14–3.87 Å, 6 Sr at 4.10 Å
Ge ×2; neighbours 3 Ge at 2.57 Å, 6 Sr at 3.14–3.87 Å
Volume 74.7 Å³ per formula unit, formation energy -0.536 eV/atom

---

### Sr5Ge3
Space group I4/mcm (No. 140), 32 atoms in the conventional cell
Cell: a = 8.105 Å, c = 15.709 Å
Sr ×16; neighbours 5 Ge at 3.25–3.44 Å, 11 Sr at 3.71–4.49 Å
Sr ×4; neighbours 6 Ge at 3.26–3.93 Å, 8 Sr at 3.71 Å
Ge ×8; neighbours 1 Ge at 2.62 Å, 8 Sr at 3.25–3.28 Å
Ge ×4; neighbours 10 Sr at 3.44–3.93 Å
Volume 258.0 Å³ per formula unit, formation energy -0.612 eV/atom
Same arrangement of atoms: Ta5Si3, Ba5Pb3, Yb5Ag3, Yb5Au3